Crystal structures (calculated, machine-learned potential, ±5 kJ/mol per atom)

### NaEuZrTiO6
Space group F-43m (No. 216), 40 atoms in the conventional cell
Cell: a = 7.910 Å
Na ×4; neighbours 12 O at 2.80 Å
Eu ×4; neighbours 12 O at 2.80 Å
Zr ×4; neighbours 6 O at 2.04 Å
Ti ×4; neighbours 6 O at 1.92 Å
O ×24; neighbours 1 Ti at 1.92 Å, 1 Zr at 2.04 Å, 2 Eu at 2.80 Å, 2 Na at 2.80 Å
Volume 123.7 Å³ per formula unit, formation energy -3032 kJ/mol

---

### Na3EuV2O8
Space group P-3m1 (No. 164), 14 atoms in the conventional cell
Cell: a = 5.885 Å, c = 6.938 Å
Na ×2; neighbours 10 O at 2.16–2.97 Å
Na ×1; neighbours 6 O at 2.74 Å
Eu ×1; neighbours 6 O at 2.26 Å
V ×2; neighbours 4 O at 1.64–1.74 Å
O ×2; neighbours 1 V at 1.64 Å, 1 Na at 2.16 Å
O ×6; neighbours 1 V at 1.74 Å, 1 Eu at 2.26 Å, 4 Na at 2.74–2.97 Å
Volume 208.1 Å³ per formula unit, formation energy -3410 kJ/mol

---

### NaEuW2O6
Space group Fm-3m (No. 225), 40 atoms in the conventional cell
Cell: a = 7.838 Å
Na ×4; neighbours 12 O at 2.77 Å
Eu ×4; neighbours 12 O at 2.77 Å
W ×8; neighbours 6 O at 1.96 Å
O ×24; neighbours 2 W at 1.96 Å, 2 Na at 2.77 Å, 2 Eu at 2.77 Å
Volume 120.4 Å³ per formula unit, formation energy -2342 kJ/mol

---

### NaEuZrWO6
Space group F-43m (No. 216), 40 atoms in the conventional cell
Cell: a = 8.014 Å
Na ×4; neighbours 12 O at 2.83 Å
Eu ×4; neighbours 12 O at 2.83 Å
Zr ×4; neighbours 6 O at 2.07 Å
W ×4; neighbours 6 O at 1.94 Å
O ×24; neighbours 1 W at 1.94 Å, 1 Zr at 2.07 Å, 2 Na at 2.83 Å, 2 Eu at 2.83 Å
Volume 128.7 Å³ per formula unit, formation energy -2791 kJ/mol

---

### Na4Eu2SnP4
Space group Cc (No. 9), 44 atoms in the conventional cell
Cell: a = 9.437 Å, b = 16.358 Å, c = 7.241 Å, β = 91.43 °
Na ×4; neighbours 3 P at 2.92–3.10 Å, 4 Na at 3.32–3.66 Å, 2 Sn at 3.34–3.59 Å, 4 Eu at 3.71–3.86 Å
Na ×4; neighbours 4 P at 2.82–3.15 Å, 3 Eu at 3.40–3.63 Å, 4 Na at 3.55–4.05 Å
Na ×4; neighbours 4 P at 2.83–3.10 Å, 2 Na at 3.32–3.97 Å, 3 Eu at 3.44–3.83 Å, 1 Sn at 3.65 Å
Na ×4; neighbours 4 P at 2.90–3.21 Å, 4 Na at 3.33–4.05 Å, 2 Eu at 3.46–3.63 Å, 1 Sn at 3.71 Å
Eu ×4; neighbours 6 P at 3.05–3.66 Å, 2 Sn at 3.30–3.53 Å, 7 Na at 3.43–3.86 Å, 1 Eu at 4.03 Å
Eu ×4; neighbours 6 P at 2.98–3.48 Å, 2 Sn at 3.29–3.60 Å, 5 Na at 3.40–3.84 Å, 3 Eu at 3.72–4.03 Å
Sn ×4; neighbours 4 P at 2.48–2.55 Å, 4 Eu at 3.29–3.60 Å, 4 Na at 3.34–3.71 Å
P ×4; neighbours 1 Sn at 2.50 Å, 3 Na at 2.91–2.94 Å, 3 Eu at 3.03–3.33 Å
P ×4; neighbours 1 Sn at 2.55 Å, 4 Na at 2.88–3.10 Å, 3 Eu at 3.05–3.21 Å
P ×4; neighbours 1 Sn at 2.48 Å, 4 Na at 2.82–3.04 Å, 2 Eu at 3.06–3.21 Å
P ×4; neighbours 1 Sn at 2.53 Å, 4 Na at 2.92–3.21 Å, 4 Eu at 2.98–3.66 Å
Volume 279.4 Å³ per formula unit, formation energy -786 kJ/mol

---

### NaEuS2
Space group R-3m (No. 166), 12 atoms in the conventional cell
Cell: a = 4.022 Å, c = 19.743 Å
Na ×3; neighbours 6 S at 2.92 Å
Eu ×3; neighbours 6 S at 2.78 Å
S ×6; neighbours 3 Eu at 2.78 Å, 3 Na at 2.92 Å
Volume 92.2 Å³ per formula unit, formation energy -721 kJ/mol